# Relaxed crystal structures (computed, ±0.05 eV/atom)

### Mg6VCd
Space group Amm2 (No. 38), 16 atoms in the conventional cell
Cell: a = 4.950 Å, b = 6.209 Å, c = 10.826 Å
Mg ×4; neighbours 8 Mg at 3.07–3.14 Å, 2 Cd at 3.09–3.15 Å, 2 V at 3.11–3.13 Å
Mg ×4; neighbours 8 Mg at 3.01–3.23 Å, 2 V at 3.03 Å, 2 Cd at 3.07 Å
Mg ×2; neighbours 10 Mg at 3.01–3.23 Å, 2 V at 3.01 Å
Mg ×2; neighbours 2 Cd at 3.06 Å, 10 Mg at 3.07–3.14 Å
V ×2; neighbours 10 Mg at 3.01–3.13 Å, 2 Cd at 3.10 Å
Cd ×2; neighbours 10 Mg at 3.06–3.15 Å, 2 V at 3.10 Å
Volume 166.4 Å³ per formula unit, formation energy 0.125 eV/atom

### Mg14WCd
Space group P-6m2 (No. 187), 16 atoms in the conventional cell
Cell: a = 6.239 Å, c = 10.033 Å
Mg ×3; neighbours 10 Mg at 3.04–3.12 Å, 2 W at 3.12 Å
Mg ×3; neighbours 10 Mg at 3.08–3.18 Å, 2 Cd at 3.12 Å
Mg ×6; neighbours 1 W at 2.98 Å, 10 Mg at 2.99–3.25 Å, 1 Cd at 3.12 Å
Mg ×2; neighbours 12 Mg at 3.08–3.12 Å
Cd ×1; neighbours 12 Mg at 3.12 Å
W ×1; neighbours 12 Mg at 2.98–3.12 Å
Volume 338.2 Å³ per formula unit, formation energy 0.137 eV/atom

### Mg14WCd
Space group Amm2 (No. 38), 32 atoms in the conventional cell
Cell: a = 10.043 Å, b = 6.269 Å, c = 10.782 Å
Mg ×2; neighbours 12 Mg at 3.11–3.17 Å
Mg ×2; neighbours 12 Mg at 3.08–3.21 Å
Mg ×4; neighbours 8 Mg at 3.02–3.14 Å, 2 Cd at 3.08–3.15 Å, 2 W at 3.09–3.15 Å
Mg ×4; neighbours 12 Mg at 3.08–3.22 Å
Mg ×8; neighbours 1 W at 2.95 Å, 1 Cd at 3.00 Å, 10 Mg at 3.01–3.23 Å
Mg ×4; neighbours 1 W at 2.98 Å, 11 Mg at 3.01–3.23 Å
Mg ×4; neighbours 11 Mg at 3.09–3.14 Å, 1 Cd at 3.10 Å
Cd ×2; neighbours 10 Mg at 3.00–3.15 Å, 2 W at 3.13 Å
W ×2; neighbours 10 Mg at 2.95–3.15 Å, 2 Cd at 3.13 Å
Volume 339.4 Å³ per formula unit, formation energy 0.143 eV/atom